Crystal structures (calculated, from a machine-learned potential, ±0.7 kcal/mol per atom)

K2SnC4O9
Space group P-1 (No. 2), 32 atoms in the conventional cell
Cell: a = 6.100 Å, b = 6.515 Å, c = 12.326 Å, α = 92.81 °, β = 91.87 °, γ = 102.75 °
K ×2; neighbours 7 O at 2.68–3.03 Å
K ×2; neighbours 8 O at 2.64–3.41 Å
Sn ×2; neighbours 4 O at 2.15–2.31 Å
C ×2; neighbours 2 O at 1.23–1.28 Å, 1 C at 1.55 Å
C ×2; neighbours 2 O at 1.23–1.28 Å, 1 C at 1.55 Å
C ×2; neighbours 2 O at 1.23–1.29 Å, 1 C at 1.56 Å
C ×2; neighbours 2 O at 1.23–1.28 Å, 1 C at 1.56 Å
O ×2; neighbours 1 C at 1.23 Å, 2 K at 2.64–2.69 Å
O ×2; neighbours 1 C at 1.28 Å, 1 Sn at 2.15 Å, 1 K at 2.68 Å
O ×2; neighbours 1 C at 1.23 Å, 2 K at 2.75–3.41 Å
O ×2; neighbours 1 C at 1.28 Å, 1 Sn at 2.30 Å, 2 K at 2.72–2.81 Å
O ×2; neighbours 1 C at 1.23 Å, 2 K at 2.68–2.80 Å
O ×2; neighbours 1 C at 1.29 Å, 1 Sn at 2.16 Å, 1 K at 2.80 Å
O ×2; neighbours 1 C at 1.23 Å, 1 K at 2.90 Å
O ×2; neighbours 1 C at 1.28 Å, 1 Sn at 2.31 Å, 2 K at 2.82–2.88 Å
O ×2; neighbours 2 K at 3.03–3.32 Å
Volume 238.4 Å³ per formula unit, formation energy -476 kcal/mol

Li3MnVP3O12
Space group Fddd (No. 70), 320 atoms in the conventional cell
Cell: a = 11.345 Å, b = 16.416 Å, c = 16.802 Å
Li ×32; neighbours 6 O at 2.11–2.43 Å
Li ×8; neighbours 8 O at 2.24–2.42 Å
Li ×8; neighbours 8 O at 2.22–2.44 Å
Mn ×16; neighbours 6 O at 1.90–2.11 Å
V ×16; neighbours 6 O at 1.96–2.00 Å
P ×16; neighbours 4 O at 1.54 Å
P ×32; neighbours 4 O at 1.53–1.55 Å
O ×32; neighbours 1 P at 1.54 Å, 1 V at 1.96 Å, 2 Li at 2.41–2.42 Å
O ×32; neighbours 1 P at 1.54 Å, 1 Mn at 1.96 Å, 1 Li at 2.22 Å
O ×32; neighbours 1 P at 1.53 Å, 2 Li at 2.11–2.29 Å, 1 Mn at 2.11 Å
O ×32; neighbours 1 P at 1.54 Å, 1 V at 2.00 Å, 2 Li at 2.19–2.24 Å
O ×32; neighbours 1 P at 1.54 Å, 1 V at 1.98 Å, 1 Li at 2.20 Å
O ×32; neighbours 1 P at 1.55 Å, 1 Mn at 1.90 Å, 2 Li at 2.43–2.44 Å
Volume 195.6 Å³ per formula unit, formation energy -1169 kcal/mol


Crystal structure (±0.05 eV per atom)

### CdH8C2N6S2O6
Space group P2_1/c (No. 14), 50 atoms in the conventional cell
Cell: a = 4.189 Å, b = 11.983 Å, c = 11.149 Å, β = 102.37 °
Cd ×2; neighbours 2 O at 2.44 Å, 4 S at 2.52–3.09 Å
H ×4; neighbours 1 N at 1.01 Å
H ×4; neighbours 1 N at 1.01 Å
H ×4; neighbours 1 N at 1.02 Å
H ×4; neighbours 1 N at 1.01 Å
C ×4; neighbours 2 N at 1.32 Å, 1 S at 1.75 Å
S ×4; neighbours 1 C at 1.75 Å, 2 Cd at 2.52–3.09 Å
N ×4; neighbours 2 H at 1.01 Å, 1 C at 1.32 Å
N ×4; neighbours 2 H at 1.01 Å, 1 C at 1.32 Å
N ×4; neighbours 3 O at 1.24–1.26 Å
O ×4; neighbours 1 N at 1.25 Å
O ×4; neighbours 1 N at 1.26 Å, 1 Cd at 2.44 Å
O ×4; neighbours 1 N at 1.24 Å
Volume 273.3 Å³ per formula unit, formation energy -8.71 eV per formula unit